Relaxed crystal structures (computed, from a machine-learned potential, ±5 kJ/mol per atom)

Li3AlMo2As2O14
Space group P-1 (No. 2), 22 atoms in the conventional cell
Cell: a = 5.134 Å, b = 5.399 Å, c = 9.388 Å, α = 96.23 °, β = 101.68 °, γ = 106.38 °
Li ×2 at 0.1836 0.3877 0.8281; neighbours 5 O at 2.13–2.41 Å
Li ×1 at 0.0000 0.5000 0.5000; neighbours 6 O at 2.00–2.27 Å
Al ×1 at 0.5000 0.0000 0.0000; neighbours 6 O at 1.85–1.92 Å
Mo ×2 at 0.4973 0.8388 0.3545; neighbours 6 O at 1.70–2.24 Å
As ×2 at 0.1534 0.2283 0.1778; neighbours 4 O at 1.67–1.71 Å
O ×2 at 0.5632 0.7072 0.8928; neighbours 1 As at 1.68 Å, 1 Al at 1.92 Å, 1 Li at 2.13 Å
O ×2 at 0.1259 0.8040 0.9593; neighbours 1 As at 1.68 Å, 1 Al at 1.85 Å
O ×2 at 0.3211 0.8346 0.5387; neighbours 2 Mo at 1.81–2.11 Å, 1 Li at 2.01 Å
O ×2 at 0.5573 0.8596 0.1759; neighbours 1 Mo at 1.77 Å, 1 Al at 1.89 Å, 1 Li at 2.14 Å
O ×2 at 0.1562 0.5013 0.2905; neighbours 1 As at 1.71 Å, 1 Mo at 2.07 Å, 2 Li at 2.14–2.27 Å
O ×2 at 0.8673 0.0230 0.7313; neighbours 1 As at 1.67 Å, 1 Li at 2.13 Å, 1 Mo at 2.24 Å
O ×2 at 0.2807 0.3328 0.5880; neighbours 1 Mo at 1.70 Å, 2 Li at 2.00–2.41 Å
Volume 240.7 Å³ per formula unit, formation energy -4562 kJ/mol

LiAlAsO4
Space group C2 (No. 5), 14 atoms in the conventional cell
Cell: a = 6.647 Å, b = 7.060 Å, c = 4.607 Å, β = 128.35 °
Li ×2 at 0.5000 0.7666 0.5000; neighbours 4 O at 2.04–2.13 Å
Al ×2 at 0.5000 0.4989 0.0000; neighbours 4 O at 1.76 Å
As ×2 at 0.5000 0.2098 0.5000; neighbours 4 O at 1.74–1.86 Å
O ×4 at 0.7835 0.1515 0.9815; neighbours 1 Al at 1.76 Å, 1 As at 1.86 Å, 1 Li at 2.04 Å
O ×4 at 0.8411 0.8606 0.5960; neighbours 1 As at 1.74 Å, 1 Al at 1.76 Å, 1 Li at 2.13 Å
Volume 84.8 Å³ per formula unit, formation energy -1421 kJ/mol

LiAlAs2O7
Space group C2 (No. 5), 22 atoms in the conventional cell
Cell: a = 6.553 Å, b = 7.972 Å, c = 4.623 Å, β = 104.25 °
Li ×2 at 0.0000 0.2471 0.0000; neighbours 4 O at 2.00–2.02 Å
Al ×2 at 0.0000 0.6218 0.0000; neighbours 6 O at 1.84–1.93 Å
As ×4 at 0.2855 0.4641 0.5938; neighbours 4 O at 1.64–1.73 Å
O ×4 at 0.2461 0.6051 0.8411; neighbours 1 As at 1.67 Å, 1 Al at 1.93 Å, 1 Li at 2.00 Å
O ×4 at 0.8950 0.4439 0.7289; neighbours 1 As at 1.67 Å, 1 Al at 1.91 Å, 1 Li at 2.02 Å
O ×4 at 0.1501 0.7768 0.2638; neighbours 1 As at 1.64 Å, 1 Al at 1.84 Å
O ×2 at 0.0000 0.0565 0.5000; neighbours 2 As at 1.73 Å
Volume 117.0 Å³ per formula unit, formation energy -2262 kJ/mol

Na3AlAs2
Space group Ibam (No. 72), 24 atoms in the conventional cell
Cell: a = 6.826 Å, b = 13.588 Å, c = 6.152 Å
Na ×8 at 0.8058 0.8115 0.5000; neighbours 4 As at 2.91–3.28 Å, 2 Al at 3.27 Å, 8 Na at 3.58–4.06 Å
Na ×4 at 0.0000 0.5000 0.7500; neighbours 4 As at 2.91 Å, 6 Na at 3.08–3.64 Å, 2 Al at 3.41 Å
Al ×4 at 0.5000 0.5000 0.2500; neighbours 4 As at 2.50 Å, 6 Na at 3.27–3.41 Å
As ×8 at 0.7977 0.8959 0.0000; neighbours 2 Al at 2.50 Å, 6 Na at 2.91–3.28 Å
Volume 142.6 Å³ per formula unit, formation energy -366 kJ/mol